Crystal structures (computed, from a machine-learned potential, ±0.05 eV/atom)

Zr4C3N
Space group R-3m (No. 166), 24 atoms in the conventional cell
Cell: a = 3.295 Å, c = 32.251 Å
Zr ×6 at 0.6667 0.3333 0.2081; neighbours 6 C at 2.32–2.37 Å, 12 Zr at 3.28–3.29 Å
Zr ×6 at 0.3333 0.6667 0.0423; neighbours 3 C at 2.29 Å, 3 N at 2.34 Å, 3 Zr at 3.28 Å
C ×6 at 0.0000 0.0000 0.2517; neighbours 6 Zr at 2.29–2.37 Å
C ×3 at 0.3333 0.6667 0.1667; neighbours 6 Zr at 2.32 Å
N ×3 at 0.0000 0.0000 0.0000; neighbours 6 Zr at 2.34 Å
Volume 101.1 Å³ per formula unit, formation energy -1.285 eV/atom
Same arrangement of atoms: Hf4C3N, Ti4C3N, V4C3H

Zr4CN3
Space group R-3m (No. 166), 24 atoms in the conventional cell
Cell: a = 3.249 Å, c = 31.818 Å
Zr ×6 at 0.0000 0.0000 0.8742; neighbours 6 N at 2.28 Å
Zr ×6 at 0.6667 0.3333 0.7081; neighbours 3 C at 2.29 Å, 3 N at 2.33 Å
C ×3 at 0.3333 0.6667 0.6667; neighbours 6 Zr at 2.29 Å
N ×6 at 0.3333 0.6667 0.9152; neighbours 6 Zr at 2.28–2.33 Å
N ×3 at 0.6667 0.3333 0.8333; neighbours 6 Zr at 2.28 Å
Volume 97.0 Å³ per formula unit, formation energy -1.698 eV/atom
Same arrangement of atoms: Sr4Se3S, Pb4SeS3, Sn3BiTe4, PrSm3S4

NaC
Space group Immm (No. 71), 8 atoms in the conventional cell
Cell: a = 4.114 Å, b = 5.391 Å, c = 6.304 Å
Na ×4 at 0.0000 0.5000 0.2453; neighbours 6 C at 2.58–2.68 Å, 8 Na at 3.09–4.11 Å
C ×4 at 0.5000 0.6168 0.5000; neighbours 1 C at 1.26 Å, 6 Na at 2.58–2.68 Å
Volume 34.9 Å³ per formula unit, formation energy 0.069 eV/atom

NaC2
Space group Immm (No. 71), 6 atoms in the conventional cell
Cell: a = 3.603 Å, b = 4.740 Å, c = 5.278 Å
Na ×2 at 0.5000 0.5000 0.5000; neighbours 8 C at 2.64–2.71 Å, 10 Na at 3.60–3.98 Å
C ×4 at 0.6759 0.5000 0.0000; neighbours 1 C at 1.27 Å, 4 Na at 2.64–2.71 Å
Volume 45.1 Å³ per formula unit, formation energy 1.191 eV/atom

Na2C
Space group Fm-3m (No. 225), 12 atoms in the conventional cell
Cell: a = 6.151 Å
Na ×8 at 0.7500 0.7500 0.2500; neighbours 4 C at 2.66 Å, 6 Na at 3.08 Å
C ×4 at 0.0000 0.5000 0.5000; neighbours 8 Na at 2.66 Å
Volume 58.2 Å³ per formula unit, formation energy 1.210 eV/atom
Same arrangement of atoms: PtGa2, Mg2Pb, Li2C, MgPu2

Na3C
Space group Fm-3m (No. 225), 16 atoms in the conventional cell
Cell: a = 6.573 Å
Na ×8 at 0.7500 0.2500 0.7500; neighbours 4 C at 2.85 Å, 10 Na at 2.85–3.29 Å
Na ×4 at 0.5000 0.5000 0.0000; neighbours 8 Na at 2.85 Å
C ×4 at 0.5000 0.0000 0.0000; neighbours 8 Na at 2.85 Å
Volume 71.0 Å³ per formula unit, formation energy 1.019 eV/atom
Same arrangement of atoms: Au3Ge, Rb3Dy, Mg3Ga, Rb3Al

NaC2
Space group P4_332 (No. 212), 12 atoms in the conventional cell
Cell: a = 4.591 Å
Na ×4 at 0.3750 0.8750 0.6250; neighbours 14 C at 2.18–2.62 Å, 6 Na at 2.81 Å
C ×8 at 0.6493 0.1493 0.3507; neighbours 3 C at 1.64 Å, 7 Na at 2.18–2.62 Å
Volume 24.2 Å³ per formula unit, formation energy 1.120 eV/atom

NaC
Space group I4_1/acd (No. 142), 32 atoms in the conventional cell, origin choice 2
Cell: a = 6.704 Å, c = 12.479 Å
Na ×16 at 0.6859 0.0000 0.2500; neighbours 6 C at 2.59–2.75 Å, 6 Na at 3.18–3.46 Å
C ×16 at 0.0664 0.8164 0.8750; neighbours 1 C at 1.26 Å, 6 Na at 2.59–2.75 Å
Volume 35.0 Å³ per formula unit, formation energy 0.068 eV/atom